# Relaxed crystal structure (calculated, ±0.03 eV/atom)

### KLiMg6O7
Space group P4mm (No. 99), 15 atoms in the conventional cell
Cell: a = 4.104 Å, c = 10.782 Å
K ×1 at 0.0000 0.0000 0.9636
Li ×1 at 0.0000 0.0000 0.4700
Mg ×1 at 0.5000 0.5000 0.0806
Mg ×1 at 0.5000 0.5000 0.4973
Mg ×2 at 0.0000 0.5000 0.2822
Mg ×2 at 0.0000 0.5000 0.6711
O ×1 at 0.0000 0.0000 0.2957
O ×1 at 0.0000 0.0000 0.7040
O ×1 at 0.5000 0.5000 0.6808
O ×2 at 0.0000 0.5000 0.1014
O ×2 at 0.0000 0.5000 0.4743
Volume 181.6 Å³ per formula unit, formation energy -2.316 eV/atom

* * *

# Relaxed crystal structures (±0.05 eV/atom)

RbKO3
Space group P1 (No. 1), 5 atoms in the conventional cell
Cell: a = 4.572 Å, b = 4.751 Å, c = 5.333 Å, α = 75.11 °, β = 73.69 °, γ = 67.49 °
K ×1 at 0.5529 0.5067 0.5453
Rb ×1 at 0.0884 0.0350 0.0577
O ×1 at 0.1734 0.4208 0.3065
O ×1 at 0.2374 0.1419 0.5070
O ×1 at 0.4479 0.3957 0.0835
Volume 101.2 Å³ per formula unit, formation energy -1.033 eV/atom

---

CoH8C2N4Cl2O4
Space group P2_1/c (No. 14), 42 atoms in the conventional cell
Cell: a = 7.346 Å, b = 7.837 Å, c = 9.101 Å, β = 117.62 °
Co ×2 at 0.5000 0.0000 0.0000
H ×4 at 0.5839 0.3145 0.1109
H ×4 at 0.6362 0.3059 0.9630
H ×4 at 0.0229 0.4058 0.6867
H ×4 at 0.2487 0.2939 0.7311
C ×4 at 0.1020 0.2255 0.8638
N ×4 at 0.1325 0.3212 0.7582
N ×4 at 0.9348 0.2682 0.8921
Cl ×4 at 0.4380 0.0346 0.7161
O ×4 at 0.6350 0.2391 0.0526
O ×4 at 0.2054 0.1001 0.9440
Volume 232.1 Å³ per formula unit, formation energy -0.404 eV/atom

---

RbSbO2
Space group C2/c (No. 15), 16 atoms in the conventional cell
Cell: a = 7.932 Å, b = 8.722 Å, c = 5.574 Å, β = 123.23 °
Rb ×4 at 0.0000 0.3598 0.7500
Sb ×4 at 0.0000 0.0919 0.2500
O ×8 at 0.3241 0.5484 0.7912
Volume 80.6 Å³ per formula unit, formation energy -1.702 eV/atom

---

TiNi2Cu
Space group I4/mmm (No. 139), 8 atoms in the conventional cell
Cell: a = 3.687 Å, c = 7.051 Å
Ti ×2 at 0.0000 0.0000 0.0000
Cu ×2 at 0.0000 0.0000 0.5000
Ni ×4 at 0.5000 0.0000 0.7500
Volume 47.9 Å³ per formula unit, formation energy -0.328 eV/atom